# Relaxed crystal structures (computed, machine-learned potential, ±0.7 kcal/mol per atom)

### Mn2P2O7
Space group C2/m (No. 12), 22 atoms in the conventional cell
Cell: a = 6.604 Å, b = 8.548 Å, c = 4.525 Å, β = 102.43 °
Mn ×4; neighbours 6 O at 2.12–2.30 Å
P ×4; neighbours 4 O at 1.52–1.56 Å
O ×2; neighbours 2 P at 1.56 Å
O ×8; neighbours 1 P at 1.52 Å, 2 Mn at 2.12–2.30 Å
O ×4; neighbours 1 P at 1.52 Å, 2 Mn at 2.16 Å
Volume 124.7 Å³ per formula unit, formation energy -640 kcal/mol

---

### MnP2O7
Space group C2/m (No. 12), 40 atoms in the conventional cell
Cell: a = 9.588 Å, b = 7.975 Å, c = 6.740 Å, β = 120.36 °
Mn ×4; neighbours 6 O at 1.83–1.99 Å
P ×4; neighbours 4 O at 1.45–1.64 Å
P ×4; neighbours 4 O at 1.50–1.58 Å
O ×4; neighbours 1 P at 1.58 Å, 2 Mn at 1.99 Å
O ×8; neighbours 1 P at 1.50 Å, 1 Mn at 1.83 Å
O ×4; neighbours 1 P at 1.45 Å
O ×4; neighbours 2 P at 1.55–1.64 Å
O ×8; neighbours 1 P at 1.56 Å, 1 Mn at 1.84 Å
Volume 111.2 Å³ per formula unit, formation energy -483 kcal/mol

---

### MnPO4
Space group P2_1/c (No. 14), 24 atoms in the conventional cell
Cell: a = 5.622 Å, b = 4.967 Å, c = 9.879 Å, β = 96.98 °
Mn ×4; neighbours 6 O at 1.90–2.32 Å
P ×4; neighbours 4 O at 1.49–1.58 Å
O ×4; neighbours 1 P at 1.57 Å, 2 Mn at 1.96–2.12 Å
O ×4; neighbours 1 P at 1.49 Å, 1 Mn at 2.04 Å
O ×4; neighbours 1 P at 1.58 Å, 2 Mn at 1.94–2.32 Å
O ×4; neighbours 1 P at 1.55 Å, 1 Mn at 1.90 Å
Volume 68.5 Å³ per formula unit, formation energy -309 kcal/mol

---

### Mn3P2O8
Space group P2_1/c (No. 14), 26 atoms in the conventional cell
Cell: a = 5.194 Å, b = 8.625 Å, c = 9.075 Å, β = 121.87 °
Mn ×2; neighbours 6 O at 2.14–2.22 Å
Mn ×4; neighbours 5 O at 2.05–2.26 Å
P ×4; neighbours 4 O at 1.53–1.55 Å
O ×4; neighbours 1 P at 1.54 Å, 2 Mn at 2.05–2.10 Å
O ×4; neighbours 1 P at 1.55 Å, 2 Mn at 2.13–2.22 Å
O ×4; neighbours 1 P at 1.53 Å, 2 Mn at 2.05–2.22 Å
O ×4; neighbours 1 P at 1.53 Å, 2 Mn at 2.14–2.26 Å
Volume 172.6 Å³ per formula unit, formation energy -745 kcal/mol

---

### MnP2O7
Space group Pna2_1 (No. 33), 80 atoms in the conventional cell
Cell: a = 7.560 Å, b = 15.383 Å, c = 7.626 Å
Mn ×4; neighbours 6 O at 1.84–1.93 Å
Mn ×4; neighbours 6 O at 1.82–1.88 Å
P ×4; neighbours 4 O at 1.52–1.57 Å
P ×4; neighbours 4 O at 1.49–1.57 Å
P ×4; neighbours 4 O at 1.52–1.58 Å
P ×4; neighbours 4 O at 1.51–1.58 Å
O ×4; neighbours 1 P at 1.52 Å, 1 Mn at 1.88 Å
O ×4; neighbours 1 P at 1.51 Å, 1 Mn at 1.90 Å
O ×4; neighbours 1 P at 1.52 Å, 1 Mn at 1.86 Å
O ×4; neighbours 2 P at 1.57–1.58 Å
O ×4; neighbours 2 P at 1.57 Å
O ×4; neighbours 1 P at 1.52 Å, 1 Mn at 1.89 Å
O ×4; neighbours 1 P at 1.50 Å, 1 Mn at 1.87 Å
O ×4; neighbours 1 P at 1.52 Å, 1 Mn at 1.85 Å
O ×4; neighbours 1 P at 1.52 Å, 1 Mn at 1.84 Å
O ×4; neighbours 1 P at 1.51 Å, 1 Mn at 1.88 Å
O ×4; neighbours 1 P at 1.51 Å, 1 Mn at 1.85 Å
O ×4; neighbours 1 P at 1.52 Å, 1 Mn at 1.92 Å
O ×4; neighbours 1 P at 1.52 Å, 1 Mn at 1.93 Å
O ×4; neighbours 1 P at 1.49 Å, 1 Mn at 1.82 Å
Volume 110.9 Å³ per formula unit, formation energy -508 kcal/mol

---

### Mn4P7O24
Space group P1 (No. 1), 70 atoms in the conventional cell
Cell: a = 9.641 Å, b = 10.425 Å, c = 11.380 Å, α = 66.45 °, β = 74.26 °, γ = 67.93 °
Mn: neighbours 5 O at 1.82–2.47 Å
P: neighbours 2 to 4 O at 1.48–1.69 Å
O: neighbours 0 to 2 P at 1.48–1.69 Å, 0 to 2 Mn at 1.82–2.47 Å, 0 to 1 O at 1.21 Å
Volume 480.9 Å³ per formula unit, formation energy -1697 kcal/mol